Crystal structures (computed, ±3 kJ/mol per atom)

K2NaPrI6
Space group Fm-3m (No. 225), 40 atoms in the conventional cell
Cell: a = 12.178 Å
K ×8 at 0.7500 0.2500 0.2500; neighbours 12 I at 4.31 Å
Na ×4 at 0.5000 0.5000 0.5000; neighbours 6 I at 3.03 Å
Pr ×4 at 0.5000 0.5000 0.0000; neighbours 6 I at 3.06 Å
I ×24 at 0.2510 0.5000 0.5000; neighbours 1 Na at 3.03 Å, 1 Pr at 3.06 Å, 4 K at 4.31 Å
Volume 451.6 Å³ per formula unit, formation energy -1488 kJ/mol

K2NaSbI6
Space group Fm-3m (No. 225), 40 atoms in the conventional cell
Cell: a = 11.972 Å
K ×8 at 0.7500 0.7500 0.2500; neighbours 12 I at 4.23 Å
Na ×4 at 0.0000 0.0000 0.0000; neighbours 6 I at 3.03 Å
Sb ×4 at 0.0000 0.5000 0.0000; neighbours 6 I at 2.96 Å
I ×24 at 0.7472 0.5000 0.5000; neighbours 1 Sb at 2.96 Å, 1 Na at 3.03 Å, 4 K at 4.23 Å
Volume 429.0 Å³ per formula unit, formation energy -971 kJ/mol

K2NaScI6
Space group Fm-3m (No. 225), 40 atoms in the conventional cell
Cell: a = 11.750 Å
K ×8 at 0.2500 0.2500 0.7500; neighbours 12 I at 4.16 Å
Na ×4 at 0.0000 0.5000 0.0000; neighbours 6 I at 3.03 Å
Sc ×4 at 0.5000 0.0000 0.5000; neighbours 6 I at 2.84 Å
I ×24 at 0.7421 0.5000 0.0000; neighbours 1 Sc at 2.84 Å, 1 Na at 3.03 Å, 4 K at 4.16 Å
Volume 405.5 Å³ per formula unit, formation energy -1430 kJ/mol

K2NaTaI6
Space group Fm-3m (No. 225), 40 atoms in the conventional cell
Cell: a = 11.673 Å
K ×8 at 0.2500 0.7500 0.7500; neighbours 12 I at 4.13 Å
Na ×4 at 0.0000 0.0000 0.0000; neighbours 6 I at 3.03 Å
Ta ×4 at 0.0000 0.5000 0.0000; neighbours 6 I at 2.81 Å
I ×24 at 0.7406 0.0000 0.0000; neighbours 1 Ta at 2.81 Å, 1 Na at 3.03 Å, 4 K at 4.13 Å
Volume 397.6 Å³ per formula unit, formation energy -982 kJ/mol


Crystal structure (±0.7 kcal/mol per atom)

### K2NaTlI6
Space group Fm-3m (No. 225), 40 atoms in the conventional cell
Cell: a = 11.899 Å
K ×8 at 0.2500 0.2500 0.7500; neighbours 12 I at 4.21 Å
Na ×4 at 0.0000 0.0000 0.5000; neighbours 6 I at 3.03 Å
Tl ×4 at 0.5000 0.5000 0.0000; neighbours 6 I at 2.92 Å
I ×24 at 0.2451 0.5000 0.5000; neighbours 1 Tl at 2.92 Å, 1 Na at 3.03 Å, 4 K at 4.21 Å
Volume 421.2 Å³ per formula unit, formation energy -225 kcal/mol